Relaxed crystal structures (computed, machine-learned potential, ±0.03 eV per atom)

### BaSbClO2
Space group Cmcm (No. 63), 20 atoms in the conventional cell
Cell: a = 5.826 Å, b = 12.697 Å, c = 5.505 Å
Ba ×4 at 0.0000 0.1295 0.7500; neighbours 4 O at 2.71 Å, 4 Cl at 3.14–3.30 Å
Sb ×4 at 0.0000 0.4302 0.7500; neighbours 4 O at 2.07 Å
Cl ×4 at 0.0000 0.2489 0.2500; neighbours 4 Ba at 3.14–3.30 Å
O ×8 at 0.2167 0.5000 0.0000; neighbours 2 Sb at 2.07 Å, 2 Ba at 2.71 Å
Volume 101.8 Å³ per formula unit, formation energy -12.01 eV per formula unit

### Ba5SiCl6O4
Space group C2/c (No. 15), 64 atoms in the conventional cell
Cell: a = 9.364 Å, b = 14.631 Å, c = 11.677 Å, β = 104.55 °
Ba ×8 at 0.5515 0.1284 0.4796; neighbours 3 O at 2.58–2.88 Å, 6 Cl at 3.08–3.72 Å
Ba ×4 at 0.5000 0.2991 0.7500; neighbours 2 O at 2.61 Å, 6 Cl at 3.01–3.33 Å
Ba ×8 at 0.8485 0.9228 0.3667; neighbours 2 O at 2.59–2.66 Å, 7 Cl at 3.11–3.46 Å
Si ×4 at 0.5000 0.9225 0.2500; neighbours 4 O at 1.63 Å
Cl ×8 at 0.1763 0.0289 0.3678; neighbours 6 Ba at 3.11–3.72 Å
Cl ×8 at 0.3681 0.6501 0.4509; neighbours 5 Ba at 3.01–3.46 Å
Cl ×4 at 0.5000 0.2585 0.2500; neighbours 4 Ba at 3.22–3.26 Å
Cl ×4 at 0.7500 0.2500 0.0000; neighbours 6 Ba at 3.22–3.40 Å
O ×8 at 0.4207 0.9801 0.1319; neighbours 1 Si at 1.63 Å, 3 Ba at 2.58–2.88 Å
O ×8 at 0.3776 0.8554 0.2858; neighbours 1 Si at 1.64 Å, 3 Ba at 2.59–2.66 Å
Volume 387.1 Å³ per formula unit, formation energy -50.75 eV per formula unit

### BaZnTeCl2O3
Space group Pnma (No. 62), 64 atoms in the conventional cell
Cell: a = 12.287 Å, b = 5.596 Å, c = 19.114 Å
Ba ×4 at 0.8350 0.2500 0.1699; neighbours 7 O at 2.58–3.18 Å, 4 Cl at 3.30–3.53 Å
Ba ×4 at 0.4441 0.2500 0.7902; neighbours 6 O at 2.81–3.15 Å, 5 Cl at 3.16–3.48 Å
Zn ×4 at 0.0684 0.2500 0.4268; neighbours 2 O at 1.98 Å, 2 Cl at 2.23–2.29 Å
Zn ×4 at 0.5135 0.7500 0.4076; neighbours 3 O at 1.91–1.96 Å, 1 Cl at 2.23 Å
Te ×4 at 0.3579 0.7500 0.6611; neighbours 3 O at 1.82–1.88 Å
Te ×4 at 0.7253 0.7500 0.0473; neighbours 3 O at 1.84–1.87 Å
Cl ×4 at 0.8737 0.2500 0.9988; neighbours 1 Zn at 2.23 Å, 1 Ba at 3.30 Å
Cl ×4 at 0.9408 0.7500 0.4565; neighbours 1 Zn at 2.23 Å, 1 Ba at 3.48 Å
Cl ×4 at 0.4365 0.2500 0.1576; neighbours 1 Zn at 2.29 Å, 3 Ba at 3.31–3.53 Å
Cl ×4 at 0.1976 0.2500 0.7387; neighbours 4 Ba at 3.16–3.32 Å
O ×8 at 0.3310 0.0067 0.8966; neighbours 1 Te at 1.87 Å, 1 Zn at 1.98 Å, 2 Ba at 2.80 Å
O ×8 at 0.9629 0.9933 0.8393; neighbours 1 Te at 1.88 Å, 1 Zn at 1.96 Å, 2 Ba at 2.84–2.87 Å
O ×4 at 0.1599 0.2500 0.2558; neighbours 1 Te at 1.82 Å, 3 Ba at 2.58–3.15 Å
O ×4 at 0.1424 0.2500 0.9075; neighbours 1 Te at 1.84 Å, 1 Zn at 1.91 Å, 2 Ba at 3.18 Å
Volume 164.3 Å³ per formula unit, formation energy -16.18 eV per formula unit